Relaxed crystal structures (calculated, machine-learned potential, ±0.05 eV/atom)

### EuMn2O5
Space group Pbam (No. 55), 32 atoms in the conventional cell
Cell: a = 7.351 Å, b = 8.539 Å, c = 5.675 Å
Eu ×4 at 0.1401 0.6723 0.0000; neighbours 8 O at 2.35–2.48 Å
Mn ×4 at 0.0000 0.0000 0.2561; neighbours 6 O at 1.86–1.93 Å, 1 Mn at 2.77 Å
Mn ×4 at 0.4107 0.8508 0.5000; neighbours 5 O at 1.90–2.03 Å
O ×4 at 0.0000 0.5000 0.2738; neighbours 2 Mn at 1.92 Å, 2 Eu at 2.37 Å
O ×4 at 0.1608 0.9464 0.0000; neighbours 2 Mn at 1.93 Å, 2 Eu at 2.35–2.42 Å
O ×4 at 0.1522 0.9350 0.5000; neighbours 3 Mn at 1.86–2.03 Å
O ×8 at 0.3990 0.7063 0.2456; neighbours 2 Mn at 1.90 Å, 2 Eu at 2.38–2.48 Å
Volume 89.0 Å³ per formula unit, formation energy -2.530 eV/atom

### Nb3Fe20B6
Space group Fm-3m (No. 225), 116 atoms in the conventional cell
Cell: a = 10.719 Å
Nb ×8 at 0.2500 0.7500 0.7500; neighbours 16 Fe at 2.50–2.92 Å
Nb ×4 at 0.5000 0.0000 0.5000; neighbours 12 Fe at 2.63 Å, 6 B at 2.90 Å
Fe ×48 at 0.8265 0.6735 0.5000; neighbours 2 B at 2.13 Å, 9 Fe at 2.32–2.65 Å, 3 Nb at 2.63–2.92 Å
Fe ×32 at 0.8845 0.1155 0.3845; neighbours 3 B at 2.14 Å, 12 Fe at 2.48–3.50 Å, 1 Nb at 2.50 Å
B ×24 at 0.0000 0.0000 0.2703; neighbours 8 Fe at 2.13 Å, 1 Nb at 2.90 Å
Volume 307.9 Å³ per formula unit, formation energy -0.196 eV/atom